## Crystal structure (computed, ±3 kJ/mol per atom)

Ca4Al6TeO12
Space group I-43m (No. 217), 46 atoms in the conventional cell
Cell: a = 9.138 Å
Ca ×8 at 0.6959 0.3041 0.3041; neighbours 6 O at 2.28–3.08 Å, 1 Te at 3.10 Å
Al ×12 at 0.0000 0.7500 0.5000; neighbours 4 O at 1.75 Å
Te ×2 at 0.5000 0.5000 0.5000; neighbours 4 Ca at 3.10 Å
O ×24 at 0.8494 0.4373 0.8494; neighbours 2 Al at 1.75 Å, 2 Ca at 2.28–3.08 Å
Volume 381.6 Å³ per formula unit, formation energy −7400 kJ/mol
Same arrangement of atoms: Sr4Al6TeO12, Sr4Al6SO12, Sr4Al6SeO12